Relaxed crystal structures (calculated, machine-learned potential, ±0.7 kcal/mol per atom)

### MgMoTeO6
Space group P2_12_12 (No. 18), 18 atoms in the conventional cell
Cell: a = 5.021 Å, b = 5.249 Å, c = 8.856 Å
Mg ×2 at 0.5000 0.5000 0.0316
Te ×2 at 0.5000 0.0000 0.2438
Mo ×2 at 0.5000 0.0000 0.6918
O ×4 at 0.7329 0.6749 0.2057
O ×4 at 0.7235 0.1709 0.1064
O ×4 at 0.8528 0.2844 0.4254
Volume 116.7 Å³ per formula unit, formation energy −416 kcal/mol

---

### MgZn2Mo2Te2O12
Space group P2 (No. 3), 19 atoms in the conventional cell
Cell: a = 5.020 Å, b = 9.995 Å, c = 5.228 Å, β = 91.88 °
Mg ×1 at 0.5000 0.0015 0.5000
Zn ×1 at 0.5000 0.5136 0.5000
Zn ×1 at 0.0000 0.4731 0.0000
Te ×1 at 0.0000 0.2739 0.5000
Te ×1 at 0.5000 0.7088 0.0000
Mo ×1 at 0.0000 0.7719 0.5000
Mo ×1 at 0.5000 0.2370 0.0000
O ×2 at 0.7662 0.3944 0.3198
O ×2 at 0.2509 0.6711 0.6894
O ×2 at 0.7203 0.5903 0.8207
O ×2 at 0.3708 0.1228 0.7573
O ×2 at 0.2235 0.8846 0.3482
O ×2 at 0.7795 0.3112 0.8190
Volume 262.1 Å³ per formula unit, formation energy −747 kcal/mol

---

### MgZn2Mo2Te2O12
Space group P1 (No. 1), 19 atoms in the conventional cell
Cell: a = 5.022 Å, b = 5.230 Å, c = 9.946 Å, α = 91.10 °, β = 92.46 °, γ = 91.45 °
Mg ×1 at 0.0213 0.0082 0.9934
Zn ×1 at 0.5069 0.5130 0.5145
Zn ×1 at 0.9943 0.0117 0.4797
Te ×1 at 0.9929 0.4892 0.2796
Te ×1 at 0.5174 0.9991 0.7187
Mo ×1 at 0.9995 0.4886 0.7577
Mo ×1 at 0.5256 0.9613 0.2223
O ×1 at 0.7639 0.6939 0.3835
O ×1 at 0.2016 0.3369 0.4160
O ×1 at 0.2938 0.3324 0.6954
O ×1 at 0.7509 0.1971 0.6107
O ×1 at 0.3113 0.1464 0.1122
O ×1 at 0.1282 0.7543 0.8635
O ×1 at 0.7360 0.6905 0.6685
O ×1 at 0.2890 0.8451 0.5827
O ×1 at 0.7373 0.1884 0.3324
O ×1 at 0.2401 0.7963 0.3050
O ×1 at 0.8695 0.2678 0.8788
O ×1 at 0.7581 0.8422 0.1070
Volume 260.9 Å³ per formula unit, formation energy −748 kcal/mol

---

### Tl2Mg2Mo3O12
Space group P2_13 (No. 198), 76 atoms in the conventional cell
Cell: a = 10.717 Å
Mg ×4 at 0.1139 0.6139 0.8861
Mg ×4 at 0.6615 0.6615 0.6615
Tl ×4 at 0.1698 0.1698 0.1698
Tl ×4 at 0.9441 0.9441 0.9441
Mo ×12 at 0.6205 0.9720 0.7993
O ×12 at 0.9592 0.2764 0.0271
O ×12 at 0.1843 0.2554 0.8965
O ×12 at 0.7281 0.0522 0.7042
O ×12 at 0.4814 0.5446 0.3250
Volume 307.7 Å³ per formula unit, formation energy −922 kcal/mol
Same arrangement of atoms: Tl2Be3Co2F12, Tl2Mn2Mo3O12, Tl2Be3Zn2F12, Tl2Ni2Mo3O12